# Relaxed crystal structure (computed, machine-learned potential, ±0.7 kcal/mol per atom)

### ZnMnP2O7
Space group P2_1/c (No. 14), 44 atoms in the conventional cell
Cell: a = 7.027 Å, b = 8.452 Å, c = 9.047 Å, β = 112.93 °
Mn ×4 at 0.2638 0.0677 0.8942
Zn ×4 at 0.8018 0.9400 0.6831
P ×4 at 0.4366 0.7357 0.2552
P ×4 at 0.9687 0.2204 0.5318
O ×4 at 0.7507 0.1726 0.4013
O ×4 at 0.3824 0.6057 0.8005
O ×4 at 0.9550 0.3823 0.6015
O ×4 at 0.5319 0.1086 0.1188
O ×4 at 0.0125 0.0890 0.6548
O ×4 at 0.1235 0.2742 0.9521
O ×4 at 0.6184 0.7598 0.7036
Volume 123.7 Å³ per formula unit, formation energy -620 kcal/mol